# Crystal structures (calculated, ±0.05 eV per atom)

GdPO4
Space group P2_1/c (No. 14), 24 atoms in the conventional cell
Cell: a = 6.306 Å, b = 6.820 Å, c = 7.954 Å, β = 126.18 °
Gd ×4 at 0.3155 0.3452 0.7186
P ×4 at 0.8107 0.3386 0.6975
O ×4 at 0.0924 0.2893 0.8794
O ×4 at 0.8402 0.3981 0.5263
O ×4 at 0.6860 0.0026 0.2499
O ×4 at 0.6182 0.3363 0.1157
Volume 69.0 Å³ per formula unit, formation energy −20.20 eV per formula unit

CeSiP3
Space group Pna2_1 (No. 33), 40 atoms in the conventional cell
Cell: a = 5.825 Å, b = 25.257 Å, c = 5.683 Å
Ce ×4 at 0.0282 0.5977 0.7537
Ce ×4 at 0.5250 0.5887 0.2548
Si ×4 at 0.0557 0.2056 0.3391
Si ×4 at 0.8846 0.2913 0.8357
P ×4 at 0.0315 0.8765 0.7519
P ×4 at 0.0795 0.7152 0.7290
P ×4 at 0.4838 0.7106 0.2318
P ×4 at 0.3114 0.9978 0.5555
P ×4 at 0.8132 0.5023 0.9586
P ×4 at 0.4801 0.1268 0.7507
Volume 104.5 Å³ per formula unit, formation energy −4.13 eV per formula unit

MgHoFe2O6
Space group Pmn2_1 (No. 31), 20 atoms in the conventional cell
Cell: a = 7.432 Å, b = 5.405 Å, c = 5.107 Å
Ho ×2 at 0.5000 0.1780 0.0178
Mg ×2 at 0.5000 0.6859 0.4802
Fe ×4 at 0.7487 0.7418 0.0009
O ×2 at 0.0000 0.6978 0.1047
O ×4 at 0.6886 0.4502 0.2011
O ×4 at 0.6905 0.9369 0.3122
O ×2 at 0.0000 0.2161 0.3693
Volume 102.6 Å³ per formula unit, formation energy −24.15 eV per formula unit